## Mixtures of solids and their lowest-energy products at 0 K (calculated, from a machine-learned potential)

3 CoCl2 + 2 Nd ⟶ 3 Co + 2 NdCl3
Formation energies (eV): CoCl2 -3.25; Nd 0.00; Co 0.00; NdCl3 -10.75.
ΔE = 3×(0.00) + 2×(-10.75) − 3×(-3.25) − 2×(0.00) = -11.75 ± 0.2 eV

SrI2 + GaI3: no products of lower energy found

SbF3 + KF ⟶ KSbF4
Formation energies (eV): SbF3 -9.67; KF -5.89; KSbF4 -16.15.
ΔE = 1×(-16.15) − 1×(-9.67) − 1×(-5.89) = -0.59 ± 0.04 eV

TlBr3 + PBr5: no products of lower energy found

15 FeSe + 15 K2Se ⟶ 3 Fe + 4 K3Fe2Se4 + 2 K9Fe2Se7
Formation energies (eV): FeSe -0.5879; K2Se -3.8415; Fe 0.0000; K3Fe2Se4 -8.7874; K9Fe2Se7 -20.8741.
ΔE = 3×(0.0000) + 4×(-8.7874) + 2×(-20.8741) − 15×(-0.5879) − 15×(-3.8415) ≈ -10.46 ± 1.5 eV

BF3 + SnF4: no products of lower energy found

Ce2Se3 + 3 Ca ⟶ 2 Ce + 3 CaSe
Formation energies (eV): Ce2Se3 -11.25; Ca 0.00; Ce 0.00; CaSe -4.63.
ΔE = 2×(0.00) + 3×(-4.63) − 1×(-11.25) − 3×(0.00) = -2.64 ± 0.3 eV

As2S3 + 2 Tb ⟶ 2 As + Tb2S3
Formation energies (eV): As2S3 -0.91; Tb 0.00; As 0.00; Tb2S3 -11.98.
ΔE = 2×(0.00) + 1×(-11.98) − 1×(-0.91) − 2×(0.00) = -11.07 ± 0.2 eV

2 CsI + HgI2 ⟶ Cs2HgI4
Formation energies (eV): CsI -3.61; HgI2 -1.09; Cs2HgI4 -8.52.
ΔE = 1×(-8.52) − 2×(-3.61) − 1×(-1.09) = -0.21 ± 0.05 eV

TmI3 + Hg: no products of lower energy found

## Relaxed crystal structures (±0.03 eV/atom)

### Rb2CoCl4
Space group Pnma (No. 62), 28 atoms in the conventional cell
Cell: a = 9.213 Å, b = 7.099 Å, c = 12.600 Å
Rb ×4; neighbours 8 Cl at 3.25–3.61 Å
Rb ×4; neighbours 9 Cl at 3.25–3.74 Å
Co ×4; neighbours 4 Cl at 2.26–2.27 Å
Cl ×8; neighbours 1 Co at 2.26 Å, 4 Rb at 3.30–3.45 Å
Cl ×4; neighbours 1 Co at 2.27 Å, 5 Rb at 3.25–3.61 Å
Cl ×4; neighbours 1 Co at 2.26 Å, 4 Rb at 3.25–3.74 Å
Volume 206.0 Å³ per formula unit, formation energy −1.797 eV/atom

---

### CoTb6Cl10
Space group P-1 (No. 2), 17 atoms in the conventional cell
Cell: a = 6.998 Å, b = 8.664 Å, c = 8.677 Å, α = 110.00 °, β = 107.55 °, γ = 96.88 °
Tb ×2; neighbours 5 Cl at 2.66–2.87 Å
Tb ×2; neighbours 5 Cl at 2.67–2.88 Å
Tb ×2; neighbours 5 Cl at 2.75–2.83 Å
Co ×1
Cl ×2; neighbours 3 Tb at 2.73–2.83 Å
Cl ×2; neighbours 4 Tb at 2.83–2.88 Å
Cl ×2; neighbours 3 Tb at 2.76–2.86 Å
Cl ×2; neighbours 3 Tb at 2.75–2.83 Å
Cl ×2; neighbours 2 Tb at 2.66 Å
Volume 456.5 Å³ per formula unit, formation energy −2.091 eV/atom

## Mixtures of solids and their lowest-energy products at 0 K

CoCl2 + Mg -> Co + MgCl2   −79 ± 1.8 kcal/mol
TmBr3 + Tb -> TbBr + TmBr2   −22 ± 2 kcal/mol
PbCl2 + Ga -> Pb + GaCl2   −1 ± 1.8 kcal/mol
3 NH3 + P3N5 -> PN2H + 2 PN3H4   −29 ± 16 kcal/mol
3 PbF2 + 2 Al -> 3 Pb + 2 AlF3   −242 ± 5 kcal/mol
Rh2Se3 + Cu: no products of lower energy found
ErF3 + CdF2: no products of lower energy found
4 Ga2S3 + 6 Pu -> 5 Ga + 3 GaS + 3 Pu2S3   −464 ± 50 kcal/mol

## Crystal structures of CoH15N6Cl2O2 (±17 kJ/mol)

a) P-1, 232.5 Å³ per formula unit, energy above the lowest 0.0 kJ/mol
   Co: 6 N at 1.91–1.98 Å
   H: 1 N at 1.02 Å
   N: 0 to 3 H at 1.02 Å, 1 Co at 1.91–1.98 Å, 0 to 2 O at 1.23 Å
   O: 1 N at 1.23 Å

b) Cc, 232.2 Å³ per formula unit, energy above the lowest 0.8 kJ/mol
   Co: 6 N at 1.91–1.98 Å
   H: 1 N at 1.02 Å
   N: 0 to 3 H at 1.02 Å, 1 Co at 1.91–1.98 Å, 0 to 2 O at 1.23 Å
   O: 1 N at 1.23 Å

c) Pna2_1, 284.0 Å³ per formula unit, energy above the lowest 679.1 kJ/mol
   Co: 3 H at 1.46–1.67 Å, 3 N at 1.89–2.02 Å, 1 O at 1.93 Å
   H: 0 to 1 H at 0.74 Å, 0 to 1 N at 1.01–1.03 Å, 0 to 1 Co at 1.46–1.67 Å, 0 to 1 O at 0.99 Å
   N: 0 to 1 O at 1.22 Å, 0 to 2 N at 1.26–1.30 Å, 0 to 1 Co at 1.89–2.02 Å, 0 to 3 H at 1.01–1.03 Å
   O: 0 to 1 N at 1.22 Å, 0 to 2 H at 0.99 Å, 0 to 1 Co at 1.93 Å

## Crystal structures of CoH22N7Cl4O8 (±7 meV/atom)

1) R3, 379.2 Å³ per formula unit, relative energy 0 meV/atom; a = 6.998 Å, c = 26.810 Å
   Co: 6 N at 1.95 Å
   H: 1 N at 1.02 Å
   N: 3 to 4 H at 1.02 Å, 0 to 1 Co at 1.95 Å
   Cl: 0 to 4 O at 1.43 Å
   O: 1 Cl at 1.43 Å
2) P1, 424.9 Å³ per formula unit, relative energy 101 meV/atom; a = 6.631 Å, b = 8.013 Å, c = 9.413 Å, α = 71.7 °, β = 72.7 °, γ = 65.8 °
   Co: 3 N at 1.84–2.05 Å, 1 O at 2.05 Å
   H: 1 N at 1.01–1.05 Å
   N: 2 to 4 H at 1.01–1.05 Å, 0 to 1 Co at 1.84–2.05 Å
   Cl: 0 to 4 O at 1.43–1.48 Å
   O: 1 Cl at 1.43–1.48 Å, 0 to 1 Co at 2.05 Å

## Median bond lengths in relaxed crystals

{"bond": "Co–Cl", "neighbours": "6", "average length, median (Å)": "2.44", "average length, middle 80% (Å)": "2.43–2.46", "crystals": "19", "example": "CoW6Cl14"}
{"bond": "Rh–Cl", "neighbours": "6", "average length, median (Å)": "2.34", "average length, middle 80% (Å)": "2.33–2.36", "crystals": "10", "example": "RhCl3"}
{"bond": "Ir–Cl", "neighbours": "6", "average length, median (Å)": "2.34", "average length, middle 80% (Å)": "2.27–2.36", "crystals": "13", "example": "IrN5Cl6O3"}

## Crystal structures of CoN5Cl3 (±1.4 kcal/mol)

A) P-1, 141.8 Å³ per formula unit, relative energy 71.4 kcal/mol; a = 6.025 Å, b = 6.263 Å, c = 15.039 Å, α = 89.8 °, β = 88.3 °, γ = 89.7 °
   Co: 5 N at 1.66–1.99 Å, 1 Cl at 2.86 Å
   N: 1 Co at 1.66–1.99 Å, 0 to 2 Cl at 1.49–1.80 Å
   Cl: 1 to 2 N at 1.49–1.80 Å, 0 to 1 Co at 2.86 Å
B) P2_1/c, 182.9 Å³ per formula unit, relative energy 0.0 kcal/mol; a = 7.559 Å, b = 4.810 Å, c = 20.362 Å, β = 98.8 °
   Co: 3 N at 1.58–1.68 Å
   N: 0 to 1 Co at 1.58–1.68 Å, 0 to 1 Cl at 1.61–1.77 Å, 0 to 1 N at 1.22 Å
   Cl: 1 N at 1.61–1.77 Å

## Relaxed crystal structures (±0.05 eV/atom)

### CsCoH18N6Cl4O8
Space group R-3 (No. 148), 114 atoms in the conventional cell
Cell: a = 7.210 Å, c = 26.699 Å
Cs ×3; neighbours 6 O at 3.06 Å, 8 Cl at 3.52–4.22 Å
Co ×3; neighbours 6 N at 1.96 Å
H ×18; neighbours 1 N at 1.02 Å
H ×18; neighbours 1 N at 1.02 Å
H ×18; neighbours 1 N at 1.02 Å
N ×18; neighbours 3 H at 1.02 Å, 1 Co at 1.96 Å
Cl ×6; neighbours 1 Cs at 3.52 Å
Cl ×6; neighbours 4 O at 1.44 Å, 3 Cs at 4.22 Å
O ×6; neighbours 1 Cl at 1.44 Å
O ×18; neighbours 1 Cl at 1.44 Å, 1 Cs at 3.06 Å
Volume 400.6 Å³ per formula unit, formation energy -0.525 eV/atom

### CoCuH18N6Cl5
Space group Fd-3c (No. 228), 992 atoms in the conventional cell
Cell: a = 21.965 Å
H ×192
H ×192
H ×192
N ×192
Cl ×64
Cl ×96
Co ×32
Cu ×32
Volume 331.2 Å³ per formula unit, formation energy -0.568 eV/atom

### Sr3CoFeCl2O4
Space group I4mm (No. 107), 22 atoms in the conventional cell
Cell: a = 4.001 Å, c = 22.160 Å
Sr ×2; neighbours 4 O at 2.59 Å, 5 Cl at 3.04–3.16 Å
Sr ×2; neighbours 4 O at 2.60 Å, 5 Cl at 3.06–3.21 Å
Sr ×2; neighbours 8 O at 2.61–2.67 Å
Fe ×2; neighbours 4 O at 2.00 Å, 1 Cl at 2.92 Å
Co ×2; neighbours 4 O at 2.00 Å, 1 Cl at 2.80 Å
Cl ×2; neighbours 1 Fe at 2.92 Å, 5 Sr at 3.06–3.16 Å
Cl ×2; neighbours 1 Co at 2.80 Å, 5 Sr at 3.04–3.21 Å
O ×4; neighbours 2 Fe at 2.00 Å, 4 Sr at 2.60–2.67 Å
O ×4; neighbours 2 Co at 2.00 Å, 4 Sr at 2.59–2.61 Å
Volume 177.3 Å³ per formula unit, formation energy -2.422 eV/atom

### CoH6N2Cl2
Space group Imma (No. 74), 44 atoms in the conventional cell
Cell: a = 7.358 Å, b = 7.978 Å, c = 7.999 Å
Co ×4; neighbours 2 N at 2.09 Å, 4 Cl at 2.48–2.54 Å
H ×8; neighbours 1 N at 1.02 Å
H ×16; neighbours 1 N at 1.02 Å
N ×8; neighbours 3 H at 1.02 Å, 1 Co at 2.09 Å
Cl ×8; neighbours 2 Co at 2.48–2.54 Å
Volume 117.4 Å³ per formula unit, formation energy -0.624 eV/atom

### Co2H36N13Cl5O3
Space group P1 (No. 1), 118 atoms in the conventional cell
Cell: a = 6.700 Å, b = 12.850 Å, c = 12.870 Å, α = 71.38 °, β = 87.76 °, γ = 87.70 °
Co: neighbours 6 N at 1.95–1.96 Å
H: neighbours 1 N at 1.02 Å
N: neighbours 0 to 3 H at 1.02 Å, 0 to 1 Co at 1.95–1.96 Å, 0 to 3 O at 1.24–1.26 Å
O: neighbours 1 N at 1.24–1.26 Å
Volume 524.4 Å³ per formula unit, formation energy -0.522 eV/atom

### Co2H34N12Cl3O10
Space group Pnnm (No. 58), 122 atoms in the conventional cell
Cell: a = 8.739 Å, b = 17.154 Å, c = 6.886 Å
Co ×4; neighbours 1 O at 1.91 Å, 5 N at 1.94 Å
H ×8; neighbours 1 N at 1.02 Å
H ×8; neighbours 1 N at 1.02 Å
H ×8; neighbours 1 O at 0.98 Å
H ×8; neighbours 1 N at 1.02 Å
H ×4; neighbours 1 N at 1.02 Å
H ×8; neighbours 1 N at 1.02 Å
H ×8; neighbours 1 N at 1.02 Å
H ×8; neighbours 1 N at 1.02 Å
H ×8; neighbours 1 N at 1.02 Å
N ×8; neighbours 3 H at 1.02 Å, 1 Co at 1.95 Å
N ×4; neighbours 3 O at 1.23–1.26 Å
N ×8; neighbours 3 H at 1.02 Å, 1 Co at 1.95 Å
N ×4; neighbours 3 H at 1.02 Å, 1 Co at 1.94 Å
Cl ×4
Cl ×2
O ×4; neighbours 1 N at 1.23 Å
O ×8; neighbours 1 N at 1.26 Å
O ×4; neighbours 1 O at 1.32 Å, 1 Co at 1.91 Å
O ×4; neighbours 2 H at 0.98 Å
Volume 516.2 Å³ per formula unit, formation energy -0.557 eV/atom

### CoH15N6Cl2O2
Space group P-1 (No. 2), 52 atoms in the conventional cell
Cell: a = 6.625 Å, b = 6.643 Å, c = 10.746 Å, α = 84.21 °, β = 85.82 °, γ = 81.94 °
Co ×2; neighbours 6 N at 1.91–1.98 Å
H ×2; neighbours 1 N at 1.02 Å
H ×2; neighbours 1 N at 1.02 Å
H ×2; neighbours 1 N at 1.02 Å
H ×2; neighbours 1 N at 1.02 Å
H ×2; neighbours 1 N at 1.02 Å
H ×2; neighbours 1 N at 1.02 Å
H ×2; neighbours 1 N at 1.02 Å
H ×2; neighbours 1 N at 1.02 Å
H ×2; neighbours 1 N at 1.02 Å
H ×2; neighbours 1 N at 1.02 Å
H ×2; neighbours 1 N at 1.02 Å
H ×2; neighbours 1 N at 1.02 Å
H ×2; neighbours 1 N at 1.02 Å
H ×2; neighbours 1 N at 1.02 Å
H ×2; neighbours 1 N at 1.02 Å
N ×2; neighbours 3 H at 1.02 Å, 1 Co at 1.98 Å
N ×2; neighbours 3 H at 1.02 Å, 1 Co at 1.96 Å
N ×2; neighbours 3 H at 1.02 Å, 1 Co at 1.95 Å
N ×2; neighbours 2 O at 1.23 Å, 1 Co at 1.91 Å
N ×2; neighbours 3 H at 1.02 Å, 1 Co at 1.95 Å
N ×2; neighbours 3 H at 1.02 Å, 1 Co at 1.95 Å
Cl ×2
Cl ×2
O ×2; neighbours 1 N at 1.23 Å
O ×2; neighbours 1 N at 1.24 Å
Volume 232.5 Å³ per formula unit, formation energy -0.509 eV/atom

### CoH22N7Cl4O8
Space group R3 (No. 146), 126 atoms in the conventional cell
Cell: a = 6.998 Å, c = 26.810 Å
Co ×3; neighbours 6 N at 1.95 Å
H ×9; neighbours 1 N at 1.02 Å
H ×9; neighbours 1 N at 1.02 Å
H ×9; neighbours 1 N at 1.02 Å
H ×9; neighbours 1 N at 1.02 Å
H ×3; neighbours 1 N at 1.03 Å
H ×9; neighbours 1 N at 1.02 Å
H ×9; neighbours 1 N at 1.02 Å
H ×9; neighbours 1 N at 1.02 Å
N ×9; neighbours 3 H at 1.02 Å, 1 Co at 1.95 Å
N ×3; neighbours 4 H at 1.02 Å
N ×9; neighbours 3 H at 1.02 Å, 1 Co at 1.95 Å
Cl ×3; neighbours 4 O at 1.44 Å
Cl ×3
Cl ×3
Cl ×3; neighbours 4 O at 1.43 Å
O ×3; neighbours 1 Cl at 1.44 Å
O ×9; neighbours 1 Cl at 1.44 Å
O ×9; neighbours 1 Cl at 1.44 Å
O ×3; neighbours 1 Cl at 1.43 Å
Volume 379.2 Å³ per formula unit, formation energy -0.457 eV/atom